## Rb2MnH12Se2O14 polymorphs (calculated, ±20 kJ/mol)

A) P2_1/c, 347.7 Å³ per formula unit, energy above the lowest 485.7 kJ/mol
   Rb: 9 O at 2.74–3.67 Å
   Mn: 6 O at 1.67–1.93 Å
   H: 1 O at 0.97–1.07 Å
   Se: 3 O at 1.67–1.72 Å
   O: 0 to 1 Se at 1.67–1.72 Å, 0 to 2 Rb at 2.74–3.67 Å, 0 to 2 H at 0.97–1.07 Å, 0 to 1 Mn at 1.67–1.93 Å
B) P2_1/c, 362.4 Å³ per formula unit, energy above the lowest 0.0 kJ/mol
   Rb: 9 O at 2.86–3.72 Å
   Mn: 6 O at 2.13–2.21 Å
   H: 1 O at 0.98 Å
   Se: 4 O at 1.63 Å
   O: 0 to 1 Se at 1.63 Å, 0 to 3 Rb at 2.86–3.72 Å, 0 to 2 H at 0.98 Å, 0 to 1 Mn at 2.13–2.21 Å

## Lowest-energy products of mixtures of solids, 0 K

Rb2Se + Y = 2 Rb + YSe
Formation energies (kJ/mol): Rb2Se -362; Y 0; Rb 0; YSe -393.
ΔE = 2×(0) + 1×(-393) − 1×(-362) − 1×(0) = -31 ± 15 kJ/mol

SmI3 + YI3: no products of lower energy found

CeSe2 + SrSe: no products of lower energy found

3 CdI2 + 2 Dy = 3 Cd + 2 DyI3
Formation energies (kJ/mol): CdI2 -205.5; Dy 0.0; Cd 0.0; DyI3 -583.8.
ΔE = 3×(0.0) + 2×(-583.8) − 3×(-205.5) − 2×(0.0) ≈ -551 ± 20 kJ/mol

CoF3 + In = Co + InF3
Formation energies (kJ/mol): CoF3 -787.5; In 0.0; Co 0.0; InF3 -1060.7.
ΔE = 1×(0.0) + 1×(-1060.7) − 1×(-787.5) − 1×(0.0) ≈ -273 ± 10 kJ/mol

2 MoSe2 + 3 Cr = 2 Mo + Cr3Se4
Formation energies (kJ/mol): MoSe2 -221; Cr 0; Mo 0; Cr3Se4 -476.
ΔE = 2×(0) + 1×(-476) − 2×(-221) − 3×(0) = -34 ± 30 kJ/mol

Rb2Se + Pr -> 2 Rb + PrSe   -55 ± 15 kJ/mol
TbN + Hf3N4: no products of lower energy found
HF + XeF2: no products of lower energy found